Crystal structure (computed, ±1.2 kcal/mol per atom)

EuTl3
Space group Pm-3m (No. 221), 4 atoms in the conventional cell
Cell: a = 4.781 Å
Eu ×1; neighbours 12 Tl at 3.38 Å, 6 Eu at 4.78 Å
Tl ×3; neighbours 8 Tl at 3.38 Å, 4 Eu at 3.38 Å
Volume 109.3 Å³ per formula unit, formation energy -37 kcal/mol
Same arrangement of atoms: PrSm3, TmRu3, PuAl3, GdIr3

* * *

Crystal structures

### BaSi2N2O2
Space group Pbcn (No. 60), 28 atoms in the conventional cell
Cell: a = 14.326 Å, b = 5.297 Å, c = 4.817 Å
Ba ×4; neighbours 8 O at 2.74–2.97 Å, 2 N at 3.24 Å
Si ×8; neighbours 1 O at 1.61 Å, 3 N at 1.73 Å
N ×8; neighbours 3 Si at 1.73 Å, 1 Ba at 3.24 Å
O ×8; neighbours 1 Si at 1.61 Å, 4 Ba at 2.74–2.97 Å
Volume 91.4 Å³ per formula unit, formation energy -377 kcal/mol

### Na10Ti4Si9Ge4S3O48
Space group P1 (No. 1), 234 atoms in the conventional cell
Cell: a = 8.600 Å, b = 14.902 Å, c = 21.603 Å, α = 90.15 °, β = 90.18 °, γ = 90.10 °
Na: neighbours 5 to 10 O at 2.24–3.01 Å
Ti: neighbours 6 O at 1.78–2.31 Å
Si: neighbours 4 O at 1.59–1.67 Å
Ge: neighbours 5 to 6 O at 1.75–2.17 Å
S: neighbours 4 O at 1.44–1.50 Å
O: neighbours 0 to 1 S at 1.44–1.50 Å, 0 to 1 Ge at 1.75–2.17 Å, 0 to 3 Na at 2.24–3.01 Å, 0 to 1 Ti at 1.78–2.31 Å, 0 to 1 Si at 1.59–1.67 Å
Volume 922.9 Å³ per formula unit, formation energy -4580 kcal/mol

### NaBaCeBiO6
Space group F-43m (No. 216), 40 atoms in the conventional cell
Cell: a = 8.524 Å
Ba ×4; neighbours 12 O at 3.01 Å
Na ×4; neighbours 12 O at 3.01 Å
Ce ×4; neighbours 6 O at 2.19 Å
Bi ×4; neighbours 6 O at 2.07 Å
O ×24; neighbours 1 Bi at 2.07 Å, 1 Ce at 2.19 Å, 2 Ba at 3.01 Å, 2 Na at 3.01 Å
Volume 154.8 Å³ per formula unit, formation energy -550 kcal/mol
Same arrangement of atoms: KMgEuWO6, BaSrCaFeO6, NaSmEuWO6, PrEuMnSbO6

### CsSn
Space group P-43n (No. 218), 64 atoms in the conventional cell
Cell: a = 14.351 Å
Cs ×24; neighbours 6 Sn at 3.83–4.03 Å, 9 Cs at 4.13–5.27 Å
Cs ×8; neighbours 6 Sn at 3.94–4.02 Å, 9 Cs at 4.13–5.27 Å
Sn ×24; neighbours 3 Sn at 2.92–2.96 Å, 6 Cs at 3.83–4.03 Å
Sn ×8; neighbours 3 Sn at 2.93 Å, 6 Cs at 3.91–3.94 Å
Volume 92.4 Å³ per formula unit, formation energy -18 kcal/mol
Same arrangement of atoms: KSi, KGe, RbGe, RbSi

### MgHg3
Space group Pmm2 (No. 25), 4 atoms in the conventional cell
Cell: a = 3.462 Å, b = 4.670 Å, c = 5.285 Å
Mg ×1; neighbours 10 Hg at 2.94–3.20 Å, 2 Mg at 3.46 Å
Hg ×1; neighbours 6 Hg at 2.98–3.25 Å, 4 Mg at 3.00 Å
Hg ×1; neighbours 2 Mg at 2.94 Å, 8 Hg at 3.04–3.25 Å
Hg ×1; neighbours 6 Hg at 2.98–3.04 Å, 4 Mg at 3.12–3.20 Å
Volume 85.4 Å³ per formula unit, formation energy -12 kcal/mol

### Pb2Bi12Cl6O17
Space group Cm (No. 8), 74 atoms in the conventional cell
Cell: a = 29.626 Å, b = 3.841 Å, c = 12.428 Å, β = 106.45 °
Bi ×2; neighbours 4 O at 2.05–2.50 Å, 2 Cl at 3.19 Å
Bi ×2; neighbours 4 O at 2.23–2.28 Å, 4 Cl at 3.12–3.29 Å
Bi ×2; neighbours 4 O at 2.19–2.22 Å
Bi ×2; neighbours 4 O at 2.07–2.50 Å, 2 Cl at 3.14 Å
Bi ×2; neighbours 4 O at 2.13–2.37 Å, 4 Cl at 3.01–3.26 Å
Bi ×2; neighbours 4 O at 2.21–2.30 Å, 4 Cl at 3.09–3.14 Å
Bi ×2; neighbours 6 O at 2.22–2.65 Å, 2 Cl at 3.30 Å
Bi ×2; neighbours 5 O at 2.19–2.55 Å, 2 Cl at 3.04 Å
Bi ×2; neighbours 4 O at 2.16–2.29 Å
Bi ×2; neighbours 4 O at 2.11–2.37 Å
Bi ×2; neighbours 3 O at 2.03–2.25 Å
Bi ×2; neighbours 4 O at 2.16–2.18 Å
Pb ×2; neighbours 7 O at 2.46–2.67 Å
Pb ×2; neighbours 8 O at 2.38–3.03 Å
Cl ×2; neighbours 4 Bi at 3.26–3.29 Å
Cl ×2; neighbours 2 Bi at 3.09 Å
Cl ×2; neighbours 4 Bi at 3.01–3.30 Å
Cl ×2; neighbours 4 Bi at 3.04–3.14 Å
Cl ×2; neighbours 2 Bi at 3.12 Å
Cl ×2; neighbours 4 Bi at 3.14–3.19 Å
O ×2; neighbours 2 Bi at 2.22 Å, 2 Pb at 2.46–2.55 Å
O ×2; neighbours 2 Bi at 2.21 Å, 2 Pb at 2.38–2.67 Å
O ×2; neighbours 2 Bi at 2.16–2.19 Å, 2 Pb at 2.50 Å
O ×2; neighbours 2 Bi at 2.07–2.37 Å, 2 Pb at 2.50 Å
O ×2; neighbours 3 Bi at 2.19–2.25 Å, 1 Pb at 2.57 Å
O ×2; neighbours 3 Bi at 2.19–2.24 Å, 1 Pb at 2.75 Å
O ×2; neighbours 4 Bi at 2.05–2.65 Å
O ×2; neighbours 4 Bi at 2.23–2.50 Å
O ×2; neighbours 4 Bi at 2.21–2.50 Å
O ×2; neighbours 4 Bi at 2.27–2.37 Å
O ×2; neighbours 3 Bi at 2.13–2.23 Å
O ×2; neighbours 4 Bi at 2.24–2.38 Å
O ×2; neighbours 2 Bi at 2.03–2.29 Å, 2 Pb at 2.69 Å
O ×2; neighbours 2 Bi at 2.11–2.16 Å, 2 Pb at 2.66 Å
O ×2; neighbours 3 Bi at 2.25–2.55 Å, 1 Pb at 3.03 Å
O ×2; neighbours 3 Bi at 2.17–2.22 Å
O ×2; neighbours 3 Bi at 2.18–2.29 Å
Volume 678.2 Å³ per formula unit, formation energy -1027 kcal/mol

### TcPdAl2
Space group Imm2 (No. 44), 8 atoms in the conventional cell
Cell: a = 2.795 Å, b = 8.084 Å, c = 5.085 Å
Al ×4; neighbours 3 Tc at 2.59–2.63 Å, 3 Pd at 2.60–2.63 Å, 6 Al at 2.80–2.90 Å
Tc ×2; neighbours 6 Al at 2.59–2.63 Å, 2 Tc at 2.80 Å, 4 Pd at 2.90 Å
Pd ×2; neighbours 6 Al at 2.60–2.63 Å, 2 Pd at 2.80 Å, 4 Tc at 2.90 Å
Volume 57.4 Å³ per formula unit, formation energy -46 kcal/mol

### ScPO4
Space group I4_1/amd (No. 141), 24 atoms in the conventional cell
Cell: a = 6.560 Å, c = 5.770 Å
Sc ×4; neighbours 8 O at 2.15–2.25 Å
P ×4; neighbours 4 O at 1.53 Å
O ×16; neighbours 1 P at 1.53 Å, 2 Sc at 2.15–2.25 Å
Volume 62.1 Å³ per formula unit, formation energy -458 kcal/mol
Same arrangement of atoms: ZrSiO4, YbPO4, DyAsO4, HoAsO4